# Formation energy in kJ/mol of BaA2X4, Pnma (computed, ±3 kJ/mol per atom)

| A \ X | O | S | Se |
| --- | --- | --- | --- |
| Sm | -2393 | -1650 | -1532 |
| Gd | -2414 | -1654 | -1530 |
| Tb | -2437 | -1665 |  |
| Dy | -2453 | -1680 | -1556 |
| Ho | -2470 | -1683 |  |
| Er | -2482 | -1689 | -1561 |
| Tm | -2485 | -1677 | -1547 |
| Lu | -2493 | -1668 | -1533 |

---

# Crystal structures (±0.03 eV per atom)

### BaY3Cl11
Space group Pmma (No. 51), 30 atoms in the conventional cell
Cell: a = 10.149 Å, b = 5.277 Å, c = 18.845 Å
Ba ×2; neighbours 7 Cl at 2.85–3.36 Å
Y ×4; neighbours 6 Cl at 2.61–2.64 Å
Y ×2; neighbours 6 Cl at 2.62–2.64 Å
Cl ×2; neighbours 2 Ba at 2.85 Å
Cl ×4; neighbours 1 Y at 2.61 Å, 2 Ba at 3.10–3.26 Å
Cl ×2; neighbours 2 Y at 2.63 Å, 1 Ba at 3.36 Å
Cl ×4; neighbours 2 Y at 2.64 Å
Cl ×2; neighbours 2 Y at 2.61 Å
Cl ×4; neighbours 2 Y at 2.62 Å
Cl ×2; neighbours 2 Y at 2.64 Å
Cl ×2; neighbours 2 Y at 2.64 Å
Volume 504.6 Å³ per formula unit, formation energy -39.41 eV per formula unit

### BaYCl5
Space group C2/c (No. 15), 28 atoms in the conventional cell
Cell: a = 5.460 Å, b = 19.002 Å, c = 6.738 Å, β = 92.93 °
Ba ×4; neighbours 10 Cl at 3.15–3.47 Å
Y ×4; neighbours 8 Cl at 2.69–2.90 Å
Cl ×8; neighbours 2 Y at 2.69–2.77 Å, 1 Ba at 3.15 Å
Cl ×8; neighbours 1 Y at 2.71 Å, 3 Ba at 3.16–3.25 Å
Cl ×4; neighbours 2 Y at 2.90 Å, 2 Ba at 3.47 Å
Volume 174.6 Å³ per formula unit, formation energy -19.71 eV per formula unit

### BaZnCl4
Space group Pbcn (No. 60), 24 atoms in the conventional cell
Cell: a = 6.456 Å, b = 15.246 Å, c = 6.776 Å
Ba ×4; neighbours 8 Cl at 3.13–3.17 Å
Zn ×4; neighbours 4 Cl at 2.27–2.29 Å
Cl ×8; neighbours 1 Zn at 2.29 Å, 2 Ba at 3.13–3.15 Å
Cl ×8; neighbours 1 Zn at 2.27 Å, 2 Ba at 3.13–3.17 Å
Volume 166.7 Å³ per formula unit, formation energy -13.37 eV per formula unit

### Ba2CoCu2DyO7
Space group Pmmm (No. 47), 13 atoms in the conventional cell
Cell: a = 3.827 Å, b = 3.884 Å, c = 11.554 Å
Ba ×2; neighbours 10 O at 2.75–2.94 Å
Dy ×1; neighbours 8 O at 2.38–2.40 Å
Co ×1; neighbours 4 O at 1.79–1.94 Å
Cu ×2; neighbours 5 O at 1.92–2.37 Å
O ×2; neighbours 2 Cu at 1.92 Å, 2 Dy at 2.40 Å, 2 Ba at 2.94 Å
O ×2; neighbours 1 Co at 1.79 Å, 1 Cu at 2.37 Å, 4 Ba at 2.75 Å
O ×2; neighbours 2 Cu at 1.95 Å, 2 Dy at 2.38 Å, 2 Ba at 2.93 Å
O ×1; neighbours 2 Co at 1.94 Å, 4 Ba at 2.88 Å
Volume 171.7 Å³ per formula unit, formation energy -28.54 eV per formula unit

### Ba2Co2CuY2FeO10
Space group I4mm (No. 107), 36 atoms in the conventional cell
Cell: a = 5.490 Å, c = 14.999 Å
Ba ×4; neighbours 12 O at 2.75–3.07 Å
Y ×4; neighbours 8 O at 2.37–2.41 Å
Fe ×2; neighbours 5 O at 1.87–1.97 Å
Co ×2; neighbours 5 O at 1.79–1.98 Å
Co ×2; neighbours 5 O at 2.00–2.05 Å
Cu ×2; neighbours 5 O at 1.97–2.21 Å
O ×2; neighbours 1 Fe at 1.87 Å, 1 Co at 2.05 Å, 4 Ba at 2.75 Å
O ×2; neighbours 1 Co at 1.79 Å, 1 Cu at 2.21 Å, 4 Ba at 2.75 Å
O ×8; neighbours 1 Cu at 1.97 Å, 1 Fe at 1.97 Å, 2 Y at 2.41 Å, 2 Ba at 3.03 Å
O ×8; neighbours 2 Co at 1.98–2.00 Å, 2 Y at 2.37 Å, 2 Ba at 3.07 Å
Volume 226.1 Å³ per formula unit, formation energy -44.21 eV per formula unit

### Ba2CoCu2GdO7
Space group Pmmm (No. 47), 13 atoms in the conventional cell
Cell: a = 3.840 Å, b = 3.892 Å, c = 11.577 Å
Ba ×2; neighbours 10 O at 2.76–2.93 Å
Gd ×1; neighbours 8 O at 2.40–2.42 Å
Co ×1; neighbours 4 O at 1.78–1.95 Å
Cu ×2; neighbours 5 O at 1.93–2.36 Å
O ×2; neighbours 2 Cu at 1.93 Å, 2 Gd at 2.42 Å, 2 Ba at 2.93 Å
O ×2; neighbours 1 Co at 1.78 Å, 1 Cu at 2.36 Å, 4 Ba at 2.76 Å
O ×2; neighbours 2 Cu at 1.96 Å, 2 Gd at 2.40 Å, 2 Ba at 2.92 Å
O ×1; neighbours 2 Co at 1.95 Å, 4 Ba at 2.88 Å
Volume 173.0 Å³ per formula unit, formation energy -28.39 eV per formula unit

---

# Ba2L, L = As, Sb and Bi, space group I4/mmm (No. 139) (±1.2 kcal/mol per atom)

compound,a (Å),c (Å),volume per formula unit (Å³),L–Ba distance (Å),formation energy from the elements (kcal/mol)
Ba2As,4.973,17.850,110.4,3.29,-70
Ba2Sb,5.167,18.776,125.3,3.49,-72
Ba2Bi,5.230,19.026,130.1,3.55,-66

---

# Ba3R, R = La, Ce, Pr, Nd, Pm, Sm, Tb, Dy, Er and Tm, space group P6_3/mmc (No. 194) (±0.05 eV per atom)

- Ba3La: a 8.452 Å, c 6.817 Å, volume per formula unit 210.9 Å³, R–Ba distance 4.15 Å, energy of formation 0.65 eV per formula unit
- Ba3Ce: a 8.433 Å, c 6.795 Å, volume per formula unit 209.3 Å³, R–Ba distance 4.14 Å, energy of formation 0.82 eV per formula unit
- Ba3Pr: a 8.425 Å, c 6.782 Å, volume per formula unit 208.5 Å³, R–Ba distance 4.13 Å, energy of formation 0.83 eV per formula unit
- Ba3Nd: a 8.425 Å, c 6.778 Å, volume per formula unit 208.3 Å³, R–Ba distance 4.13 Å, energy of formation 0.85 eV per formula unit
- Ba3Pm: a 8.414 Å, c 6.771 Å, volume per formula unit 207.6 Å³, R–Ba distance 4.13 Å, energy of formation 0.88 eV per formula unit
- Ba3Sm: a 8.707 Å, c 7.151 Å, volume per formula unit 234.7 Å³, R–Ba distance 4.35 Å, energy of formation 0.37 eV per formula unit
- Ba3Tb: a 8.353 Å, c 6.704 Å, volume per formula unit 202.5 Å³, R–Ba distance 4.09 Å, energy of formation 0.93 eV per formula unit
- Ba3Dy: a 8.340 Å, c 6.710 Å, volume per formula unit 202.1 Å³, R–Ba distance 4.09 Å, energy of formation 0.96 eV per formula unit
- Ba3Er: a 8.309 Å, c 6.689 Å, volume per formula unit 199.9 Å³, R–Ba distance 4.08 Å, energy of formation 0.98 eV per formula unit
- Ba3Tm: a 8.631 Å, c 7.083 Å, volume per formula unit 228.5 Å³, R–Ba distance 4.31 Å, energy of formation 0.82 eV per formula unit

---

# Crystal structures (±0.03 eV per atom)

BaZnCe2S5
Space group I4/mcm (No. 140), 36 atoms in the conventional cell
Cell: a = 7.853 Å, c = 13.579 Å
Ba ×4 at 0.5000 0.5000 0.2500; neighbours 10 S at 3.37–3.39 Å
Ce ×8 at 0.1611 0.3389 0.5000; neighbours 8 S at 2.78–3.06 Å
Zn ×4 at 0.5000 0.0000 0.2500; neighbours 4 S at 2.29 Å
S ×16 at 0.3490 0.8490 0.1351; neighbours 1 Zn at 2.29 Å, 3 Ce at 2.78–3.06 Å, 2 Ba at 3.37 Å
S ×4 at 0.0000 0.0000 0.0000; neighbours 4 Ce at 2.95 Å, 2 Ba at 3.39 Å
Volume 209.4 Å³ per formula unit, formation energy -19.49 eV per formula unit

BaCl2
Space group P-62m (No. 189), 9 atoms in the conventional cell
Cell: a = 8.017 Å, c = 4.592 Å
Ba ×1 at 0.0000 0.0000 0.0000; neighbours 9 Cl at 3.08–3.29 Å
Ba ×2 at 0.6667 0.3333 0.5000; neighbours 9 Cl at 3.03–3.34 Å
Cl ×3 at 0.0000 0.2561 0.5000; neighbours 4 Ba at 3.03–3.08 Å
Cl ×3 at 0.5891 0.0000 0.0000; neighbours 5 Ba at 3.29–3.34 Å
Volume 85.2 Å³ per formula unit, formation energy -8.96 eV per formula unit

Ba2CoCl6
Space group P2_1/c (No. 14), 36 atoms in the conventional cell
Cell: a = 9.059 Å, b = 8.040 Å, c = 15.569 Å, β = 125.47 °
Ba ×4 at 0.9330 0.3926 0.2953; neighbours 10 Cl at 3.10–3.82 Å
Ba ×4 at 0.5257 0.2790 0.4054; neighbours 9 Cl at 3.08–3.54 Å
Co ×4 at 0.7998 0.8563 0.4309; neighbours 6 Cl at 2.35–2.54 Å
Cl ×4 at 0.7858 0.5727 0.4615; neighbours 1 Co at 2.35 Å, 3 Ba at 3.08–3.82 Å
Cl ×4 at 0.5116 0.4207 0.2051; neighbours 1 Co at 2.40 Å, 3 Ba at 3.22–3.27 Å
Cl ×4 at 0.7487 0.9301 0.5703; neighbours 1 Co at 2.54 Å, 4 Ba at 3.20–3.54 Å
Cl ×4 at 0.8690 0.3514 0.9251; neighbours 2 Co at 2.45–2.49 Å, 2 Ba at 3.10–3.12 Å
Cl ×4 at 0.7122 0.1019 0.1354; neighbours 4 Ba at 3.09–3.21 Å
Cl ×4 at 0.1358 0.2310 0.6963; neighbours 1 Co at 2.47 Å, 3 Ba at 3.11–3.17 Å
Volume 230.9 Å³ per formula unit, formation energy -21.15 eV per formula unit

Ba2Co2ClF7
Space group P2_1/m (No. 11), 24 atoms in the conventional cell
Cell: a = 7.638 Å, b = 5.766 Å, c = 8.892 Å, β = 106.96 °
Ba ×2 at 0.7003 0.2500 0.9267; neighbours 12 F at 2.73–3.07 Å
Ba ×2 at 0.3318 0.7500 0.5880; neighbours 6 F at 2.63–2.66 Å, 3 Cl at 3.28 Å
Co ×2 at 0.8260 0.7500 0.7343; neighbours 5 F at 2.00–2.04 Å, 1 Cl at 2.52 Å
Co ×2 at 0.1845 0.2500 0.8267; neighbours 5 F at 1.99–2.05 Å, 1 Cl at 2.53 Å
Cl ×2 at 0.1176 0.2500 0.5307; neighbours 2 Co at 2.52 Å, 3 Ba at 3.28 Å
F ×4 at 0.3728 0.0061 0.8403; neighbours 1 Co at 1.99 Å, 3 Ba at 2.63–2.78 Å
F ×4 at 0.6385 0.9994 0.6542; neighbours 1 Co at 2.01 Å, 3 Ba at 2.66–2.74 Å
F ×2 at 0.7432 0.7500 0.9326; neighbours 2 Co at 2.04 Å, 2 Ba at 2.90 Å
F ×4 at 0.0063 0.5021 0.8322; neighbours 2 Co at 2.00 Å, 2 Ba at 2.98–3.07 Å
Volume 187.3 Å³ per formula unit, formation energy -37.62 eV per formula unit

Ba8Co2Mn6ClO22
Space group Amm2 (No. 38), 78 atoms in the conventional cell
Cell: a = 19.374 Å, b = 5.696 Å, c = 9.868 Å
Ba ×4 at 0.6174 0.5000 0.5015; neighbours 12 O at 2.86–3.13 Å
Ba ×4 at 0.1541 0.0000 0.9997; neighbours 9 O at 2.63–2.90 Å, 1 Cl at 2.99 Å
Ba ×4 at 0.7330 0.0000 0.6677; neighbours 12 O at 2.78–3.21 Å
Ba ×2 at 0.5000 0.0000 0.6683; neighbours 12 O at 2.85–3.00 Å
Ba ×2 at 0.0000 0.5000 0.8315; neighbours 9 O at 2.93–3.37 Å, 3 Cl at 3.25–3.31 Å
Mn ×4 at 0.8169 0.5000 0.8328; neighbours 6 O at 1.87–1.97 Å, 1 Mn at 2.51 Å
Mn ×4 at 0.6875 0.5000 0.8344; neighbours 6 O at 1.87–1.93 Å, 2 Mn at 2.43–2.51 Å
Mn ×4 at 0.5622 0.5000 0.8350; neighbours 6 O at 1.90 Å, 2 Mn at 2.41–2.43 Å
Co ×4 at 0.9078 0.0000 0.6656; neighbours 4 O at 1.79–1.87 Å
Cl ×2 at 0.0000 0.5000 0.5025; neighbours 5 Ba at 2.99–3.31 Å
O ×8 at 0.7484 0.7208 0.9077; neighbours 2 Mn at 1.87–1.97 Å, 4 Ba at 2.63–3.13 Å
O ×4 at 0.7478 0.5000 0.6864; neighbours 2 Mn at 1.87–1.97 Å, 4 Ba at 2.65–3.12 Å
O ×4 at 0.8719 0.5000 0.9899; neighbours 1 Co at 1.87 Å, 1 Mn at 1.88 Å, 4 Ba at 2.89–3.21 Å
O ×8 at 0.8699 0.7375 0.7527; neighbours 1 Mn at 1.87 Å, 1 Co at 1.87 Å, 4 Ba at 2.88–3.16 Å
O ×8 at 0.6234 0.2751 0.7599; neighbours 2 Mn at 1.90–1.93 Å, 4 Ba at 2.79–3.00 Å
O ×4 at 0.6237 0.5000 0.9846; neighbours 2 Mn at 1.90–1.93 Å, 4 Ba at 2.78–3.00 Å
O ×4 at 0.5000 0.7251 0.9101; neighbours 2 Mn at 1.91 Å, 4 Ba at 2.85–2.91 Å
O ×2 at 0.5000 0.5000 0.6850; neighbours 2 Mn at 1.91 Å, 4 Ba at 2.85–2.91 Å
O ×2 at 0.0000 0.0000 0.6732; neighbours 2 Co at 1.79 Å, 3 Ba at 3.25–3.37 Å
Volume 544.5 Å³ per formula unit, formation energy -96.37 eV per formula unit

Ba6Co2Mn4ClO16
Space group Amm2 (No. 38), 58 atoms in the conventional cell
Cell: a = 14.585 Å, b = 5.703 Å, c = 9.870 Å
Ba ×4 at 0.1475 0.0000 0.3378; neighbours 12 O at 2.81–3.16 Å
Ba ×4 at 0.7046 0.0000 0.0029; neighbours 9 O at 2.63–2.90 Å, 1 Cl at 2.98 Å
Ba ×2 at 0.5000 0.0000 0.6670; neighbours 9 O at 2.95–3.36 Å, 3 Cl at 3.25–3.37 Å
Ba ×2 at 0.0000 0.0000 0.0048; neighbours 12 O at 2.85–3.03 Å
Mn ×4 at 0.7436 0.0000 0.6694; neighbours 6 O at 1.87–1.98 Å, 1 Mn at 2.51 Å
Mn ×4 at 0.9160 0.0000 0.6713; neighbours 6 O at 1.87–1.92 Å, 2 Mn at 2.45–2.51 Å
Co ×4 at 0.6222 0.0000 0.3354; neighbours 4 O at 1.79–1.88 Å
Cl ×2 at 0.5000 0.0000 0.0080; neighbours 5 Ba at 2.98–3.37 Å
O ×8 at 0.8355 0.2219 0.5971; neighbours 2 Mn at 1.88–1.98 Å, 4 Ba at 2.65–3.02 Å
O ×4 at 0.8347 0.0000 0.8185; neighbours 2 Mn at 1.87–1.98 Å, 4 Ba at 2.63–3.03 Å
O ×4 at 0.0000 0.2249 0.7467; neighbours 2 Mn at 1.92 Å, 4 Ba at 2.81–2.86 Å
O ×2 at 0.0000 0.0000 0.5213; neighbours 2 Mn at 1.92 Å, 4 Ba at 2.81–2.86 Å
O ×8 at 0.6715 0.2372 0.7474; neighbours 1 Co at 1.88 Å, 1 Mn at 1.88 Å, 4 Ba at 2.88–3.16 Å
O ×4 at 0.6752 0.0000 0.5096; neighbours 1 Mn at 1.87 Å, 1 Co at 1.88 Å, 4 Ba at 2.88–3.09 Å
O ×2 at 0.5000 0.0000 0.3476; neighbours 2 Co at 1.79 Å, 3 Ba at 3.15–3.36 Å
Volume 410.5 Å³ per formula unit, formation energy -70.75 eV per formula unit

Ba2Co4ClO7
Space group R-3m (No. 166), 84 atoms in the conventional cell
Cell: a = 5.698 Å, c = 45.167 Å
Ba ×6 at 0.0000 0.0000 0.5696; neighbours 9 O at 2.73–2.87 Å, 1 Cl at 3.18 Å
Ba ×6 at 0.6667 0.3333 0.6221; neighbours 3 O at 2.54 Å, 4 Cl at 3.22–3.39 Å
Co ×6 at 0.6667 0.3333 0.5520; neighbours 6 O at 1.92–1.97 Å
Co ×6 at 0.3333 0.6667 0.5641; neighbours 4 O at 1.85–1.93 Å
Co ×3 at 0.0000 0.0000 0.5000; neighbours 6 O at 2.08 Å
Co ×9 at 0.5000 0.5000 0.5000; neighbours 6 O at 1.91 Å
Cl ×6 at 0.0000 0.0000 0.6400; neighbours 5 Ba at 3.18–3.39 Å
O ×18 at 0.5112 0.0223 0.5774; neighbours 2 Co at 1.85–1.92 Å, 3 Ba at 2.54–2.87 Å
O ×18 at 0.8194 0.1806 0.5238; neighbours 4 Co at 1.91–2.08 Å, 1 Ba at 2.73 Å
O ×6 at 0.3333 0.6667 0.5215; neighbours 4 Co at 1.91–1.93 Å
Volume 211.7 Å³ per formula unit, formation energy -26.29 eV per formula unit

Ba7CoV6Cl4O21
Space group Cmcm (No. 63), 156 atoms in the conventional cell
Cell: a = 16.575 Å, b = 10.542 Å, c = 14.738 Å
Ba ×8 at 0.3501 0.6991 0.2500; neighbours 8 O at 2.77–3.05 Å, 4 Cl at 3.33–3.97 Å
Ba ×16 at 0.3545 0.6914 0.9607; neighbours 8 O at 2.66–3.04 Å, 2 Cl at 3.13–3.51 Å
Ba ×4 at 0.5000 0.8643 0.7500; neighbours 8 O at 2.75–2.93 Å, 4 Cl at 3.38–3.96 Å
V ×8 at 0.5000 0.4924 0.1378; neighbours 4 O at 1.68–1.81 Å
V ×16 at 0.8282 0.4961 0.8687; neighbours 4 O at 1.67–1.82 Å
Co ×4 at 0.5000 0.0000 0.0000; neighbours 4 O at 2.08 Å, 2 Cl at 2.53 Å
Cl ×8 at 0.5000 0.8152 0.1098; neighbours 1 Co at 2.53 Å, 5 Ba at 3.46–3.96 Å
Cl ×8 at 0.3347 0.6767 0.7500; neighbours 5 Ba at 3.13–3.97 Å
O ×4 at 0.5000 0.5613 0.2500; neighbours 2 V at 1.81 Å, 2 Ba at 2.88 Å
O ×8 at 0.5000 0.3323 0.1277; neighbours 1 V at 1.69 Å, 3 Ba at 2.75 Å
O ×16 at 0.8051 0.6381 0.9130; neighbours 1 V at 1.68 Å, 3 Ba at 2.71–3.05 Å
O ×8 at 0.8543 0.5222 0.7500; neighbours 2 V at 1.82 Å, 2 Ba at 2.93 Å
O ×16 at 0.9120 0.4251 0.9148; neighbours 1 V at 1.72 Å, 1 Co at 2.08 Å, 2 Ba at 2.73–2.91 Å
O ×16 at 0.7518 0.3952 0.8831; neighbours 1 V at 1.67 Å, 3 Ba at 2.77–3.04 Å
O ×16 at 0.4140 0.5442 0.0908; neighbours 1 V at 1.68 Å, 3 Ba at 2.66–3.05 Å
Volume 643.8 Å³ per formula unit, formation energy -111.44 eV per formula unit

---

# Crystal structure (±0.007 eV per atom)

### Ba
Space group Cmcm (No. 63), 4 atoms in the conventional cell
Cell: a = 4.412 Å, b = 7.719 Å, c = 7.314 Å
Ba ×4 at 0.5000 0.8367 0.7500; neighbours 12 Ba at 4.41–4.48 Å
Volume 62.3 Å³ per formula unit, formation energy 0.02 eV per formula unit

---

# Ba5E3, E = As, Sb and Bi, space group P6_3/mcm (No. 193) (±0.05 eV/atom)

compound  a (Å)   c (Å)  volume per formula unit (Å³)  E–Ba distance (Å)  formation energy (eV/atom)
Ba5As3    9.448   7.579  292.9                         3.26               -1.204
Ba5Sb3    10.001  7.692  333.2                         3.43               -1.192
Ba5Bi3    10.138  7.776  346.1                         3.48               -1.096

---

# Ba3X, X = Ce, Nd, Pm, Sm, Tb, Ho, Er and Tm, space group I4/mmm (No. 139) (±5 kJ/mol per atom)

compound	a (Å)	c (Å)	volume per formula unit (Å³)	energy of formation (kJ/mol)
Ba3Ce	5.989	11.715	210.1	84
Ba3Nd	5.957	11.760	208.6	86
Ba3Pm	5.945	11.691	206.6	89
Ba3Sm	6.198	12.286	236.0	36
Ba3Tb	5.933	11.488	202.2	94
Ba3Ho	5.933	11.494	202.3	100
Ba3Er	5.971	11.207	199.8	100
Ba3Tm	6.122	12.251	229.5	81